# Relaxed crystal structures (calculated, machine-learned potential, ±0.7 kcal/mol per atom)

GaPO4
Space group I-4 (No. 82), 12 atoms in the conventional cell
Cell: a = 4.879 Å, c = 7.385 Å
Ga ×2 at 0.5000 0.0000 0.2500; neighbours 4 O at 1.81 Å
P ×2 at 0.0000 0.0000 0.5000; neighbours 4 O at 1.53 Å
O ×8 at 0.1373 0.7794 0.6155; neighbours 1 P at 1.53 Å, 1 Ga at 1.81 Å
Volume 87.9 Å³ per formula unit, formation energy -341 kcal/mol
Same arrangement of atoms: VBO4, ZnSO4, BeSO4

Ga3PO7
Space group R3m (No. 160), 33 atoms in the conventional cell
Cell: a = 7.874 Å, c = 6.707 Å
Ga ×9 at 0.8701 0.7403 0.7136; neighbours 5 O at 1.86–2.13 Å
P ×3 at 0.0000 0.0000 0.1238; neighbours 4 O at 1.51–1.57 Å
O ×9 at 0.7734 0.5469 0.5168; neighbours 1 P at 1.51 Å, 1 Ga at 1.87 Å
O ×9 at 0.1267 0.8733 0.6090; neighbours 3 Ga at 1.86–1.88 Å
O ×3 at 0.0000 0.0000 0.8893; neighbours 1 P at 1.57 Å, 3 Ga at 2.13 Å
Volume 120.0 Å³ per formula unit, formation energy -606 kcal/mol
Same arrangement of atoms: Fe3PO7, Ti3PO7

GaSnPS2O12
Space group Cc (No. 9), 204 atoms in the conventional cell
Cell: a = 14.246 Å, b = 8.226 Å, c = 22.270 Å, β = 90.87 °
Ga ×4 at 0.0016 0.0033 0.6429; neighbours 6 O at 1.85–2.09 Å
Ga ×4 at 0.8254 0.4944 0.3196; neighbours 6 O at 1.86–2.02 Å
Ga ×4 at 0.1739 0.4993 0.9772; neighbours 6 O at 1.85–2.03 Å
Sn ×4 at 0.9972 0.0063 0.3491; neighbours 6 O at 1.95–2.06 Å
Sn ×4 at 0.8353 0.4999 0.0247; neighbours 6 O at 1.95–2.05 Å
Sn ×4 at 0.1728 0.4870 0.6880; neighbours 6 O at 1.95–2.07 Å
P ×4 at 0.6425 0.6314 0.7498; neighbours 4 O at 1.51–1.54 Å
P ×4 at 0.8302 0.2107 0.4166; neighbours 4 O at 1.51–1.54 Å
P ×4 at 0.3188 0.6398 0.0850; neighbours 4 O at 1.51–1.54 Å
S ×4 at 0.9933 0.7070 0.7471; neighbours 4 O at 1.45–1.49 Å
S ×4 at 0.8561 0.1535 0.7506; neighbours 4 O at 1.45–1.49 Å
S ×4 at 0.9792 0.6397 0.4154; neighbours 4 O at 1.45–1.48 Å
S ×4 at 0.6892 0.6511 0.4182; neighbours 4 O at 1.45–1.48 Å
S ×4 at 0.1648 0.2127 0.0817; neighbours 4 O at 1.45–1.48 Å
S ×4 at 0.0266 0.6540 0.0783; neighbours 4 O at 1.45–1.48 Å
O ×4 at 0.9762 0.8081 0.6947; neighbours 1 S at 1.45 Å, 1 Ga at 2.01 Å
O ×4 at 0.6018 0.5716 0.6903; neighbours 1 P at 1.52 Å, 1 Ga at 1.85 Å
O ×4 at 0.9068 0.1335 0.6951; neighbours 1 S at 1.45 Å, 1 Ga at 2.09 Å
O ×4 at 0.0384 0.1986 0.2966; neighbours 1 S at 1.49 Å, 1 Sn at 2.06 Å
O ×4 at 0.3811 0.4769 0.2945; neighbours 1 S at 1.49 Å, 1 Sn at 2.05 Å
O ×4 at 0.0649 0.8575 0.2971; neighbours 1 P at 1.54 Å, 1 Sn at 1.95 Å
O ×4 at 0.7914 0.3193 0.3672; neighbours 1 P at 1.51 Å, 1 Ga at 1.86 Å
O ×4 at 0.9434 0.5275 0.3699; neighbours 1 S at 1.46 Å, 1 Ga at 2.02 Å
O ×4 at 0.7645 0.6574 0.3747; neighbours 1 S at 1.46 Å, 1 Ga at 2.02 Å
O ×4 at 0.8413 0.6964 0.9760; neighbours 1 P at 1.53 Å, 1 Sn at 1.95 Å
O ×4 at 0.7241 0.4062 0.9772; neighbours 1 S at 1.48 Å, 1 Sn at 2.04 Å
O ×4 at 0.9304 0.3815 0.9729; neighbours 1 S at 1.48 Å, 1 Sn at 2.04 Å
O ×4 at 0.1653 0.2949 0.0241; neighbours 1 S at 1.45 Å, 1 Ga at 1.98 Å
O ×4 at 0.2549 0.5970 0.0329; neighbours 1 P at 1.51 Å, 1 Ga at 1.86 Å
O ×4 at 0.0628 0.5875 0.0230; neighbours 1 S at 1.45 Å, 1 Ga at 2.03 Å
O ×4 at 0.1968 0.6802 0.6309; neighbours 1 S at 1.47 Å, 1 Sn at 2.07 Å
O ×4 at 0.0645 0.4343 0.6312; neighbours 1 S at 1.48 Å, 1 Sn at 2.03 Å
O ×4 at 0.2657 0.3609 0.6445; neighbours 1 P at 1.54 Å, 1 Sn at 1.95 Å
O ×4 at 0.0711 0.8477 0.5928; neighbours 1 S at 1.45 Å, 1 Ga at 1.97 Å
O ×4 at 0.0458 0.1736 0.5836; neighbours 1 S at 1.45 Å, 1 Ga at 2.03 Å
O ×4 at 0.4017 0.4753 0.5899; neighbours 1 P at 1.52 Å, 1 Ga at 1.85 Å
O ×4 at 0.9304 0.1525 0.4022; neighbours 1 P at 1.54 Å, 1 Sn at 1.95 Å
O ×4 at 0.9587 0.8103 0.3990; neighbours 1 S at 1.48 Å, 1 Sn at 2.04 Å
O ×4 at 0.6168 0.5320 0.3999; neighbours 1 S at 1.47 Å, 1 Sn at 2.04 Å
O ×4 at 0.9047 0.3619 0.2656; neighbours 1 S at 1.45 Å, 1 Ga at 1.99 Å
O ×4 at 0.8744 0.6870 0.2758; neighbours 1 S at 1.45 Å, 1 Ga at 1.99 Å
O ×4 at 0.7209 0.4823 0.2688; neighbours 1 P at 1.51 Å, 1 Ga at 1.86 Å
O ×4 at 0.7321 0.5761 0.0811; neighbours 1 S at 1.48 Å, 1 Sn at 2.05 Å
O ×4 at 0.8541 0.3154 0.0785; neighbours 1 P at 1.54 Å, 1 Sn at 1.95 Å
O ×4 at 0.9244 0.6252 0.0805; neighbours 1 S at 1.48 Å, 1 Sn at 2.04 Å
O ×4 at 0.2668 0.4341 0.9252; neighbours 1 P at 1.51 Å, 1 Ga at 1.85 Å
O ×4 at 0.1467 0.6896 0.9251; neighbours 1 S at 1.45 Å, 1 Ga at 1.98 Å
O ×4 at 0.0793 0.3837 0.9241; neighbours 1 S at 1.45 Å, 1 Ga at 2.02 Å
O ×4 at 0.0605 0.5758 0.7344; neighbours 1 S at 1.47 Å, 1 Sn at 2.05 Å
O ×4 at 0.1768 0.3077 0.7455; neighbours 1 P at 1.53 Å, 1 Sn at 1.95 Å
O ×4 at 0.2534 0.6344 0.7410; neighbours 1 S at 1.48 Å, 1 Sn at 2.03 Å
Volume 217.5 Å³ per formula unit, formation energy -743 kcal/mol


# Relaxed crystal structure (±0.03 eV/atom)

GaTaP2SO12
Space group P1 (No. 1), 34 atoms in the conventional cell
Cell: a = 8.364 Å, b = 8.390 Å, c = 8.784 Å, α = 90.20 °, β = 118.29 °, γ = 119.89 °
Ta ×1 at 0.2854 0.6359 0.9204; neighbours 6 O at 1.89–2.09 Å
Ta ×1 at 0.2778 0.1434 0.4313; neighbours 6 O at 1.89–2.09 Å
Ga ×1 at 0.7125 0.3511 0.0701; neighbours 6 O at 1.89–2.02 Å
Ga ×1 at 0.7019 0.8489 0.5585; neighbours 6 O at 1.90–2.03 Å
P ×1 at 0.2110 0.2355 0.7530; neighbours 4 O at 1.49–1.56 Å
P ×1 at 0.5168 0.9743 0.7543; neighbours 4 O at 1.49–1.56 Å
P ×1 at 0.2121 0.4771 0.2589; neighbours 4 O at 1.49–1.57 Å
P ×1 at 0.7776 0.7316 0.2548; neighbours 4 O at 1.48–1.57 Å
S ×1 at 0.7830 0.5377 0.7486; neighbours 4 O at 1.44–1.49 Å
S ×1 at 0.5100 0.0427 0.2503; neighbours 4 O at 1.44–1.49 Å
O ×1 at 0.4179 0.2881 0.9243; neighbours 1 P at 1.49 Å, 1 Ga at 1.92 Å
O ×1 at 0.8028 0.5015 0.9147; neighbours 1 S at 1.44 Å, 1 Ga at 2.02 Å
O ×1 at 0.6367 0.1255 0.9291; neighbours 1 P at 1.49 Å, 1 Ga at 1.89 Å
O ×1 at 0.3920 0.6601 0.4168; neighbours 1 P at 1.50 Å, 1 Ga at 1.90 Å
O ×1 at 0.6658 0.0153 0.3948; neighbours 1 S at 1.45 Å, 1 Ga at 2.03 Å
O ×1 at 0.7411 0.7249 0.4060; neighbours 1 P at 1.49 Å, 1 Ga at 1.93 Å
O ×1 at 0.5789 0.7067 0.0774; neighbours 1 P at 1.56 Å, 1 Ta at 1.90 Å
O ×1 at 0.2084 0.5142 0.0840; neighbours 1 P at 1.56 Å, 1 Ta at 1.94 Å
O ×1 at 0.3763 0.8900 0.0758; neighbours 1 S at 1.47 Å, 1 Ta at 2.09 Å
O ×1 at 0.6171 0.3575 0.5918; neighbours 1 S at 1.48 Å, 1 Ta at 2.09 Å
O ×1 at 0.3502 0.0008 0.5945; neighbours 1 P at 1.56 Å, 1 Ta at 1.94 Å
O ×1 at 0.2492 0.2616 0.5943; neighbours 1 P at 1.56 Å, 1 Ta at 1.91 Å
O ×1 at 0.8232 0.5911 0.2187; neighbours 1 P at 1.48 Å, 1 Ga at 1.90 Å
O ×1 at 0.9924 0.3968 0.2295; neighbours 1 P at 1.49 Å, 1 Ga at 1.89 Å
O ×1 at 0.6249 0.2325 0.2352; neighbours 1 S at 1.44 Å, 1 Ga at 1.98 Å
O ×1 at 0.7344 0.6817 0.7169; neighbours 1 S at 1.44 Å, 1 Ga at 2.00 Å
O ×1 at 0.6714 0.9735 0.7139; neighbours 1 P at 1.50 Å, 1 Ga at 1.90 Å
O ×1 at 0.0143 0.0387 0.7011; neighbours 1 P at 1.49 Å, 1 Ga at 1.92 Å
O ×1 at 0.1680 0.3933 0.7729; neighbours 1 P at 1.56 Å, 1 Ta at 1.89 Å
O ×1 at 0.9948 0.6080 0.7658; neighbours 1 S at 1.49 Å, 1 Ta at 2.03 Å
O ×1 at 0.3686 0.7756 0.7694; neighbours 1 P at 1.56 Å, 1 Ta at 1.92 Å
O ×1 at 0.2605 0.3174 0.2912; neighbours 1 P at 1.57 Å, 1 Ta at 1.93 Å
O ×1 at 0.3478 0.0277 0.2882; neighbours 1 S at 1.49 Å, 1 Ta at 2.03 Å
O ×1 at 0.9753 0.9392 0.2935; neighbours 1 P at 1.57 Å, 1 Ta at 1.89 Å
Volume 223.4 Å³ per formula unit, formation energy -2.364 eV/atom